Relaxed crystal structures (calculated, machine-learned potential, ±0.03 eV/atom)

### K3MgV3O8
Space group P1 (No. 1), 15 atoms in the conventional cell
Cell: a = 5.397 Å, b = 5.554 Å, c = 10.158 Å, α = 74.71 °, β = 75.34 °, γ = 62.94 °
K ×1 at 0.9068 0.3158 0.8923; neighbours 6 O at 2.59–3.26 Å
K ×1 at 0.6896 0.0182 0.6689; neighbours 9 O at 2.60–3.37 Å
K ×1 at 0.1187 0.5159 0.1733; neighbours 7 O at 2.64–3.50 Å
Mg ×1 at 0.5194 0.5795 0.4653; neighbours 5 O at 2.00–2.16 Å
V ×1 at 0.0390 0.4103 0.5271; neighbours 6 O at 1.97–2.19 Å
V ×1 at 0.7474 0.1157 0.3300; neighbours 4 O at 1.68–1.88 Å
V ×1 at 0.3014 0.7047 0.7301; neighbours 4 O at 1.70–1.86 Å
O ×1 at 0.1803 0.5943 0.6117; neighbours 2 V at 1.84–1.97 Å, 1 Mg at 2.03 Å, 3 K at 2.68–3.21 Å
O ×1 at 0.1861 0.0596 0.6771; neighbours 2 V at 1.75–2.09 Å, 3 K at 2.60–2.82 Å
O ×1 at 0.6736 0.5223 0.6531; neighbours 2 V at 1.86–1.98 Å, 1 Mg at 2.16 Å, 3 K at 2.72–2.84 Å
O ×1 at 0.3854 0.3762 0.3849; neighbours 2 V at 1.88–2.02 Å, 1 Mg at 2.00 Å, 2 K at 2.64–3.37 Å
O ×1 at 0.7766 0.7752 0.3961; neighbours 2 V at 1.78–2.19 Å, 1 Mg at 2.02 Å, 2 K at 2.79–3.23 Å
O ×1 at 0.8976 0.2403 0.4309; neighbours 2 V at 1.87–1.99 Å, 1 Mg at 2.08 Å, 2 K at 2.63–2.93 Å
O ×1 at 0.8504 0.1925 0.1594; neighbours 1 V at 1.68 Å, 4 K at 2.59–3.50 Å
O ×1 at 0.2276 0.5796 0.8998; neighbours 1 V at 1.70 Å, 3 K at 2.65–3.26 Å
Volume 258.4 Å³ per formula unit, formation energy −2.327 eV/atom

### Zr2As3S
Space group P4mm (No. 99), 6 atoms in the conventional cell
Cell: a = 3.738 Å, c = 7.899 Å
Zr ×1 at 0.5000 0.5000 0.7284; neighbours 5 As at 2.76–2.83 Å, 4 S at 2.77 Å
Zr ×1 at 0.0000 0.0000 0.2715; neighbours 8 As at 2.78–2.86 Å, 1 S at 2.79 Å
As ×2 at 0.5000 0.0000 0.9982; neighbours 4 As at 2.64 Å, 4 Zr at 2.83–2.86 Å
As ×1 at 0.5000 0.5000 0.3791; neighbours 5 Zr at 2.76–2.78 Å
S ×1 at 0.0000 0.0000 0.6246; neighbours 5 Zr at 2.77–2.79 Å
Volume 110.3 Å³ per formula unit, formation energy −1.143 eV/atom